# Crystal structure (computed, from a machine-learned potential, ±0.03 eV/atom)

VO2
Space group P-1 (No. 2), 9 atoms in the conventional cell
Cell: a = 4.932 Å, b = 4.933 Å, c = 5.040 Å, α = 104.18 °, β = 105.59 °, γ = 112.73 °
V ×1 at 0.5000 0.0000 0.0000; neighbours 6 O at 1.84–1.96 Å, 2 V at 2.86 Å
V ×2 at 0.6943 0.8191 0.5296; neighbours 6 O at 1.74–2.13 Å, 2 V at 2.86 Å
O ×2 at 0.6748 0.1877 0.7713; neighbours 3 V at 1.84–2.01 Å
O ×2 at 0.4667 0.6200 0.7264; neighbours 3 V at 1.85–1.95 Å
O ×2 at 0.0979 0.9357 0.7173; neighbours 3 V at 1.74–2.13 Å
Volume 33.4 Å³ per formula unit, formation energy -2.414 eV/atom

---

# Crystal structures (±0.7 kcal/mol per atom)

### V5O9
Space group P1 (No. 1), 28 atoms in the conventional cell
Cell: a = 5.496 Å, b = 6.939 Å, c = 8.369 Å, α = 70.15 °, β = 74.58 °, γ = 71.71 °
V ×1 at 0.7217 0.8237 0.4154; neighbours 6 O at 1.71–2.13 Å, 1 V at 2.80 Å
V ×1 at 0.2835 0.1741 0.5774; neighbours 6 O at 1.85–2.10 Å, 1 V at 2.76 Å
V ×1 at 0.7308 0.3157 0.4263; neighbours 6 O at 1.70–2.18 Å, 1 V at 2.76 Å
V ×1 at 0.2696 0.6809 0.5761; neighbours 6 O at 1.72–2.18 Å, 1 V at 2.80 Å
V ×1 at 0.3611 0.6453 0.2138; neighbours 6 O at 1.90–2.08 Å
V ×1 at 0.6504 0.3521 0.7843; neighbours 6 O at 1.91–2.04 Å
V ×1 at 0.3615 0.1630 0.1952; neighbours 6 O at 1.72–2.19 Å
V ×1 at 0.6362 0.8408 0.8050; neighbours 6 O at 1.73–2.21 Å
V ×1 at 0.0027 0.4998 0.9974; neighbours 6 O at 1.92–1.98 Å
V ×1 at 0.0007 0.0059 0.9939; neighbours 6 O at 1.90–2.06 Å
O ×1 at 0.0535 0.1994 0.4188; neighbours 3 V at 1.70–2.19 Å
O ×1 at 0.9417 0.7967 0.5789; neighbours 3 V at 1.72–2.21 Å
O ×1 at 0.7207 0.5067 0.2004; neighbours 3 V at 1.90–1.98 Å
O ×1 at 0.2776 0.4924 0.8007; neighbours 3 V at 1.89–1.96 Å
O ×1 at 0.6192 0.1500 0.0263; neighbours 3 V at 1.72–2.03 Å
O ×1 at 0.3761 0.8531 0.9742; neighbours 3 V at 1.73–2.03 Å
O ×1 at 0.9079 0.8037 0.9217; neighbours 3 V at 1.90–1.94 Å
O ×1 at 0.0862 0.1957 0.0838; neighbours 3 V at 1.90–1.94 Å
O ×1 at 0.2500 0.4624 0.1389; neighbours 3 V at 1.90–1.93 Å
O ×1 at 0.7452 0.5407 0.8640; neighbours 3 V at 1.90–1.92 Å
O ×1 at 0.3147 0.4648 0.4625; neighbours 4 V at 1.96–2.18 Å
O ×1 at 0.6869 0.5372 0.5354; neighbours 4 V at 1.94–2.18 Å
O ×1 at 0.0170 0.1896 0.7658; neighbours 3 V at 1.85–1.97 Å
O ×1 at 0.9728 0.8115 0.2438; neighbours 3 V at 1.71–2.08 Å
O ×1 at 0.5813 0.1320 0.3652; neighbours 4 V at 1.97–2.10 Å
O ×1 at 0.4239 0.8628 0.6331; neighbours 4 V at 1.96–2.13 Å
O ×1 at 0.4080 0.8507 0.3259; neighbours 4 V at 1.99–2.10 Å
O ×1 at 0.5992 0.1493 0.6760; neighbours 4 V at 2.02–2.08 Å
Volume 140.2 Å³ per formula unit, formation energy -816 kcal/mol

### V2O5
Space group P1 (No. 1), 105 atoms in the conventional cell
Cell: a = 11.943 Å, b = 12.373 Å, c = 12.469 Å, α = 87.44 °, β = 81.75 °, γ = 86.69 °
V: neighbours 4 to 6 O at 1.57–2.30 Å, 0 to 1 V at 2.76–2.87 Å
O: neighbours 1 to 3 V at 1.57–2.30 Å, 0 to 1 O at 1.46 Å
Volume 121.3 Å³ per formula unit, formation energy -353 kcal/mol

### V2O5
Space group Pnma (No. 62), 28 atoms in the conventional cell
Cell: a = 8.113 Å, b = 6.428 Å, c = 7.120 Å
V ×4 at 0.6621 0.2500 0.2554; neighbours 6 O at 1.58–2.66 Å
V ×4 at 0.6104 0.7500 0.1408; neighbours 4 O at 1.67–1.73 Å
O ×4 at 0.5463 0.2500 0.0117; neighbours 2 V at 1.67–1.97 Å
O ×4 at 0.6585 0.7500 0.6688; neighbours 2 V at 1.58–2.66 Å
O ×8 at 0.6040 0.5266 0.2758; neighbours 2 V at 1.73–1.84 Å
O ×4 at 0.7120 0.2500 0.5118; neighbours 2 V at 1.71–1.87 Å
Volume 92.8 Å³ per formula unit, formation energy -368 kcal/mol

### VO2
Space group P2_1/c (No. 14), 12 atoms in the conventional cell
Cell: a = 5.363 Å, b = 4.457 Å, c = 5.343 Å, β = 112.34 °
V ×4 at 0.7454 0.4826 0.2267; neighbours 6 O at 1.76–2.06 Å, 1 V at 2.82 Å
O ×4 at 0.6029 0.7030 0.9046; neighbours 3 V at 1.87–2.00 Å
O ×4 at 0.9030 0.2011 0.1085; neighbours 3 V at 1.76–2.06 Å
Volume 29.5 Å³ per formula unit, formation energy -172 kcal/mol